# CH2S3 polymorphs (computed, ±7 meV/atom)

A) P2_1/c, 104.1 Å³ per formula unit, relative energy 0 meV/atom; a = 5.825 Å, b = 22.205 Å, c = 12.879 Å, β = 91.0 °
   H: 1 S at 1.35 Å
   C: 3 S at 1.65–1.74 Å
   S: 1 C at 1.65–1.74 Å, 0 to 1 H at 1.35 Å

B) P2_1/c, 103.2 Å³ per formula unit, relative energy 1 meV/atom; a = 11.282 Å, b = 5.876 Å, c = 19.145 Å, β = 102.7 °
   H: 1 S at 1.34 Å
   C: 3 S at 1.64–1.74 Å
   S: 0 to 1 H at 1.34 Å, 1 C at 1.64–1.74 Å


# CH3AsF6O2 polymorphs (±2 kcal/mol)

a) Pbca, 142.9 Å³ per formula unit, energy above the lowest 0.0 kcal/mol; a = 7.718 Å, b = 9.405 Å, c = 15.745 Å
   As: 6 F at 1.71–1.75 Å
   H: 0 to 1 O at 0.98 Å, 0 to 1 C at 1.08 Å
   C: 1 H at 1.08 Å, 2 O at 1.26 Å
   O: 1 H at 0.98 Å, 1 C at 1.26 Å
   F: 1 As at 1.71–1.75 Å
b) Pbca, 143.5 Å³ per formula unit, energy above the lowest 4.0 kcal/mol; a = 8.141 Å, b = 9.463 Å, c = 14.905 Å
   As: 6 F at 1.71–1.76 Å
   H: 0 to 1 C at 1.08 Å, 0 to 1 O at 0.98 Å
   C: 1 H at 1.08 Å, 2 O at 1.26 Å
   O: 1 H at 0.98 Å, 1 C at 1.26 Å
   F: 1 As at 1.71–1.76 Å


# CH3I polymorphs (±3 kJ/mol)

1) R3m, 76.5 Å³ per formula unit, energy above the lowest 1.9 kJ/mol; a = 6.807 Å, c = 5.722 Å
   H (0.088, 0.176, 0.614): 1 C at 1.09 Å
   C (0.000, 0.000, 0.559): 3 H at 1.09 Å, 1 I at 2.14 Å
   I (0.000, 0.000, 0.186): 1 C at 2.14 Å

2) Pnma, 76.1 Å³ per formula unit, energy above the lowest 0.0 kJ/mol; a = 4.557 Å, b = 6.796 Å, c = 9.828 Å
   H (0.093, 0.750, 0.590): 1 C at 1.08 Å
   H (0.782, 0.883, 0.655): 1 C at 1.09 Å
   C (0.857, 0.750, 0.604): 3 H at 1.08 Å, 1 I at 2.14 Å
   I (0.662, 0.750, 0.406): 1 C at 2.14 Å


# CH3S polymorphs (±0.8 kcal/mol)

A) P2_1/c, 55.9 Å³ per formula unit, relative energy 0.0 kcal/mol; a = 8.412 Å, b = 6.383 Å, c = 8.357 Å, β = 95.0 °
   H: 1 C at 1.09 Å
   C: 3 H at 1.09 Å, 1 S at 1.81 Å
   S: 1 C at 1.81 Å, 1 S at 2.04 Å

B) P2_1/c, 57.1 Å³ per formula unit, relative energy 0.1 kcal/mol; a = 5.088 Å, b = 14.194 Å, c = 6.626 Å, β = 107.5 °
   H: 1 C at 1.09 Å
   C: 3 H at 1.09 Å, 1 S at 1.81 Å
   S: 1 C at 1.81 Å, 1 S at 2.04 Å